# Crystal structures (computed, from a machine-learned potential, ±1.2 kcal/mol per atom)

### Si12N8H
Space group Pm-3m (No. 221), 21 atoms in the conventional cell
Cell: a = 6.644 Å
Si ×12 at 0.0000 0.6783 0.6783; neighbours 2 N at 1.75 Å, 2 Si at 2.37 Å
H ×1 at 0.0000 0.0000 0.0000
N ×8 at 0.2225 0.7775 0.7775; neighbours 3 Si at 1.75 Å
Volume 293.3 Å³ per formula unit, formation energy −196 kcal/mol

### Rb3V
Space group Fm-3m (No. 225), 16 atoms in the conventional cell
Cell: a = 9.616 Å
Rb ×8 at 0.2500 0.7500 0.7500; neighbours 10 Rb at 4.16–4.81 Å, 4 V at 4.16 Å
Rb ×4 at 0.0000 0.0000 0.5000; neighbours 8 Rb at 4.16 Å
V ×4 at 0.0000 0.5000 0.5000; neighbours 8 Rb at 4.16 Å
Volume 222.3 Å³ per formula unit, formation energy 83 kcal/mol

### Dy2WO6
Space group P2/c (No. 13), 36 atoms in the conventional cell
Cell: a = 7.594 Å, b = 5.331 Å, c = 11.348 Å, β = 104.48 °
Dy ×2 at 0.0000 0.7371 0.2500; neighbours 8 O at 2.25–2.53 Å
Dy ×4 at 0.1989 0.1920 0.0776; neighbours 8 O at 2.23–3.12 Å
Dy ×2 at 0.5000 0.6838 0.2500; neighbours 8 O at 2.33–2.43 Å
W ×4 at 0.2809 0.2518 0.3881; neighbours 6 O at 1.83–2.08 Å
O ×4 at 0.0635 0.0335 0.3969; neighbours 1 W at 2.04 Å, 3 Dy at 2.25–2.38 Å
O ×4 at 0.1458 0.5161 0.4298; neighbours 1 W at 1.87 Å, 3 Dy at 2.25–3.12 Å
O ×4 at 0.2170 0.4648 0.2294; neighbours 1 W at 2.08 Å, 3 Dy at 2.23–2.40 Å
O ×4 at 0.2898 0.9884 0.2719; neighbours 1 W at 1.94 Å, 3 Dy at 2.33–2.53 Å
O ×4 at 0.3662 0.8512 0.0481; neighbours 1 W at 1.85 Å, 2 Dy at 2.29–2.43 Å
O ×4 at 0.5108 0.3603 0.3897; neighbours 1 W at 1.83 Å, 2 Dy at 2.32 Å
Volume 111.2 Å³ per formula unit, formation energy −684 kcal/mol

### RbNaMo3O10
Space group Pnma (No. 62), 60 atoms in the conventional cell
Cell: a = 7.487 Å, b = 7.581 Å, c = 15.416 Å
Rb ×4 at 0.3511 0.7500 0.1479; neighbours 10 O at 2.85–3.67 Å
Na ×4 at 0.4356 0.7500 0.7746; neighbours 7 O at 2.29–2.98 Å
Mo ×8 at 0.3903 0.9999 0.3982; neighbours 6 O at 1.71–2.25 Å
Mo ×4 at 0.7579 0.7500 0.9438; neighbours 6 O at 1.70–2.29 Å
O ×8 at 0.8404 0.9881 0.9634; neighbours 3 Mo at 1.93–2.25 Å, 1 Rb at 2.99 Å
O ×8 at 0.0018 0.4608 0.8014; neighbours 1 Mo at 1.72 Å, 1 Na at 2.53 Å, 2 Rb at 3.06–3.18 Å
O ×8 at 0.6720 0.4708 0.1305; neighbours 1 Mo at 1.71 Å, 1 Na at 2.36 Å, 1 Rb at 3.21 Å
O ×4 at 0.0553 0.7500 0.9095; neighbours 3 Mo at 1.95–2.29 Å, 1 Na at 2.98 Å
O ×4 at 0.2168 0.7500 0.6676; neighbours 1 Mo at 1.74 Å, 2 Na at 2.29–2.32 Å
O ×4 at 0.0537 0.7500 0.5086; neighbours 1 Mo at 1.70 Å, 1 Rb at 2.85 Å
O ×4 at 0.8866 0.7500 0.0714; neighbours 3 Mo at 1.95–2.19 Å, 1 Rb at 3.67 Å
Volume 218.7 Å³ per formula unit, formation energy −732 kcal/mol

### Ba2NiP2O8
Space group P2_1/c (No. 14), 52 atoms in the conventional cell
Cell: a = 5.288 Å, b = 8.770 Å, c = 16.810 Å, β = 107.60 °
Ba ×4 at 0.4699 0.3455 0.2300; neighbours 11 O at 2.67–3.61 Å
Ba ×4 at 0.3197 0.7962 0.5191; neighbours 10 O at 2.60–3.62 Å
Ni ×4 at 0.9098 0.9901 0.1337; neighbours 6 O at 2.04–2.24 Å
P ×4 at 0.0805 0.1131 0.3338; neighbours 4 O at 1.54 Å
P ×4 at 0.3109 0.0855 0.0785; neighbours 4 O at 1.51–1.55 Å
O ×4 at 0.1096 0.0305 0.2559; neighbours 1 P at 1.54 Å, 1 Ni at 2.04 Å, 3 Ba at 2.70–3.54 Å
O ×4 at 0.7891 0.1140 0.3331; neighbours 1 P at 1.54 Å, 3 Ba at 2.77–2.86 Å
O ×4 at 0.1896 0.2771 0.3335; neighbours 1 P at 1.55 Å, 1 Ni at 2.06 Å, 2 Ba at 2.67–3.07 Å
O ×4 at 0.2545 0.0299 0.4120; neighbours 1 P at 1.54 Å, 3 Ba at 2.68–3.54 Å
O ×4 at 0.5963 0.1366 0.1261; neighbours 1 P at 1.55 Å, 1 Ni at 2.07 Å, 3 Ba at 2.75–3.61 Å
O ×4 at 0.2727 0.4150 0.4855; neighbours 1 P at 1.51 Å, 1 Ni at 2.05 Å, 3 Ba at 2.86–3.62 Å
O ×4 at 0.1123 0.3058 0.6003; neighbours 1 P at 1.54 Å, 1 Ni at 2.24 Å, 2 Ba at 2.70–2.76 Å
O ×4 at 0.2613 0.9290 0.1130; neighbours 1 P at 1.54 Å, 1 Ni at 2.06 Å, 2 Ba at 2.60–2.69 Å
Volume 185.8 Å³ per formula unit, formation energy −859 kcal/mol

### Na14Ti8Si11SO48
Space group P1 (No. 1), 246 atoms in the conventional cell
Cell: a = 8.843 Å, b = 15.318 Å, c = 21.441 Å, α = 90.05 °, β = 90.00 °, γ = 90.00 °
Na: neighbours 6 to 8 O at 2.31–3.04 Å
Ti: neighbours 6 O at 1.79–2.33 Å
Si: neighbours 4 O at 1.60–1.65 Å
S: neighbours 4 O at 1.47 Å
O: neighbours 0 to 1 S at 1.47 Å, 1 Ti at 1.79–2.33 Å, 0 to 3 Na at 2.31–3.04 Å, 0 to 1 Si at 1.60–1.65 Å
Volume 968.1 Å³ per formula unit, formation energy −5455 kcal/mol